# Relaxed crystal structures (computed, ±1.2 kcal/mol per atom)

### CaB2H2
Space group P-1 (No. 2), 10 atoms in the conventional cell
Cell: a = 3.148 Å, b = 5.757 Å, c = 6.277 Å, α = 80.10 °, β = 89.08 °, γ = 74.80 °
Ca ×2 at 0.0445 0.9030 0.2666; neighbours 6 H at 2.26–2.46 Å, 4 B at 2.62–3.16 Å
B ×2 at 0.3132 0.5093 0.0923; neighbours 4 B at 1.63–1.83 Å, 1 Ca at 2.62 Å
B ×2 at 0.8377 0.4589 0.1938; neighbours 1 H at 1.23 Å, 3 B at 1.69–1.83 Å, 3 Ca at 2.91–3.16 Å
H ×2 at 0.1530 0.6858 0.6372; neighbours 1 B at 1.23 Å, 2 Ca at 2.43–2.46 Å
H ×1 at 0.5000 0.0000 0.5000; neighbours 4 Ca at 2.26–2.30 Å
H ×1 at 0.5000 0.0000 0.0000; neighbours 4 Ca at 2.28–2.31 Å
Volume 54.0 Å³ per formula unit, formation energy -10 kcal/mol

### Mn2H9C12PO9
Space group P2_1/c (No. 14), 132 atoms in the conventional cell
Cell: a = 8.418 Å, b = 15.369 Å, c = 13.674 Å, β = 115.13 °
Mn ×4 at 0.7098 0.6868 0.1699; neighbours 4 C at 1.83–1.85 Å, 1 P at 2.24 Å, 1 Mn at 2.90 Å
Mn ×4 at 0.4528 0.8242 0.1275; neighbours 5 C at 1.81–1.85 Å, 1 Mn at 2.90 Å
P ×4 at 0.9058 0.5836 0.1830; neighbours 3 C at 1.81 Å, 1 Mn at 2.24 Å
H ×4 at 0.1571 0.6283 0.3414; neighbours 1 C at 1.09 Å
H ×4 at 0.0346 0.5473 0.3723; neighbours 1 C at 1.09 Å
H ×4 at 0.1750 0.5175 0.3106; neighbours 1 C at 1.09 Å
H ×4 at 0.0788 0.6650 0.1118; neighbours 1 C at 1.09 Å
H ×4 at 0.1136 0.5513 0.1082; neighbours 1 C at 1.09 Å
H ×4 at 0.9186 0.6004 0.0113; neighbours 1 C at 1.09 Å
H ×4 at 0.7557 0.4521 0.1936; neighbours 1 C at 1.09 Å
H ×4 at 0.7168 0.4778 0.0589; neighbours 1 C at 1.09 Å
H ×4 at 0.9194 0.4304 0.1475; neighbours 1 C at 1.09 Å
C ×4 at 0.6162 0.6701 0.0238; neighbours 1 O at 1.15 Å, 1 Mn at 1.83 Å
C ×4 at 0.8620 0.7716 0.1656; neighbours 1 O at 1.15 Å, 1 Mn at 1.85 Å
C ×4 at 0.7915 0.7002 0.3176; neighbours 1 O at 1.15 Å, 1 Mn at 1.85 Å
C ×4 at 0.5519 0.6070 0.1750; neighbours 1 O at 1.15 Å, 1 Mn at 1.83 Å
C ×4 at 0.6417 0.8728 0.2405; neighbours 1 O at 1.15 Å, 1 Mn at 1.84 Å
C ×4 at 0.3939 0.7609 0.2220; neighbours 1 O at 1.14 Å, 1 Mn at 1.85 Å
C ×4 at 0.2997 0.7559 0.0165; neighbours 1 O at 1.14 Å, 1 Mn at 1.84 Å
C ×4 at 0.5328 0.8721 0.0323; neighbours 1 O at 1.14 Å, 1 Mn at 1.85 Å
C ×4 at 0.3007 0.9118 0.1122; neighbours 1 O at 1.15 Å, 1 Mn at 1.81 Å
C ×4 at 0.0859 0.5672 0.3148; neighbours 3 H at 1.09 Å, 1 P at 1.81 Å
C ×4 at 0.0154 0.6015 0.0953; neighbours 3 H at 1.09 Å, 1 P at 1.82 Å
C ×4 at 0.8163 0.4754 0.1423; neighbours 3 H at 1.09 Å, 1 P at 1.81 Å
O ×4 at 0.5586 0.6528 0.9337; neighbours 1 C at 1.15 Å
O ×4 at 0.9595 0.8232 0.1641; neighbours 1 C at 1.15 Å
O ×4 at 0.8421 0.7069 0.4094; neighbours 1 C at 1.15 Å
O ×4 at 0.4554 0.5552 0.1775; neighbours 1 C at 1.15 Å
O ×4 at 0.7601 0.9044 0.3091; neighbours 1 C at 1.15 Å
O ×4 at 0.3511 0.7211 0.2774; neighbours 1 C at 1.14 Å
O ×4 at 0.2027 0.7150 0.9467; neighbours 1 C at 1.14 Å
O ×4 at 0.5793 0.9036 0.9733; neighbours 1 C at 1.14 Å
O ×4 at 0.2053 0.9677 0.1035; neighbours 1 C at 1.15 Å
Volume 400.4 Å³ per formula unit, formation energy -446 kcal/mol